Reactions of solids, 0 K (calculated, machine-learned potential)

Rb2Te + SrCl2 ⟶ 2 RbCl + SrTe   -85 ± 17 kJ/mol
Rb2Se + BaF2 ⟶ 2 RbF + BaSe   -2 ± 17 kJ/mol

* * *

Mixtures of solids and their lowest-energy products at 0 K

2 Rb2Te + 5 TiTe2 -> 4 RbTe + Ti5Te8   -0.09 ± 0.6 eV
Yb2Se3 + Pm2Se3: no products of lower energy found
PmN + Eu: no products of lower energy found
LaF3 + TlF: no products of lower energy found
TcI4 + Zr -> Tc + ZrI4   -4.56 ± 0.12 eV
CeN + Zr -> Ce + ZrN   -0.59 ± 0.3 eV
Ge3N4 + NH3: no products of lower energy found
2 NbBr5 + 5 Ca -> 2 Nb + 5 CaBr2   -23.72 ± 0.3 eV

* * *

Reactions of solids, 0 K

3 Rb2Te + 2 AlI3 → 6 RbI + Al2Te3   -6.73 ± 0.5 eV
2 La2S3 + 3 ZrBr4 → 4 LaBr3 + 3 ZrS2   -5.80 ± 0.6 eV

* * *

Mixtures of solids and their lowest-energy products at 0 K

Rb2Te + Al2Te3: no products of lower energy found
GeO2 + Pb: no products of lower energy found
Sb2Te3 + MgTe: no products of lower energy found
BaSe + Dy: no products of lower energy found
CO2 + ZnO -> ZnCO3   -0.52 ± 0.08 eV
CdS + Ag2S: no products of lower energy found
3 FeS + 2 Pm -> 3 Fe + Pm2S3   -9.01 ± 0.3 eV
2 PtS + W -> 2 Pt + WS2   -1.05 ± 0.17 eV

* * *

Reactions of solids, 0 K

Rb2Te + Ag2Se → Rb2Se + Ag2Te   -0.14 ± 0.18 eV
3 MgTe + 2 LuBr3 → 3 MgBr2 + Lu2Te3   -1.43 ± 0.4 eV
CaTe + SrBr2 → CaBr2 + SrTe   0.14 ± 0.15 eV
K2O + MgSe → K2Se + MgO   -3.43 ± 0.15 eV
4 K3N + 3 HfI4 → 12 KI + Hf3N4   -45.51 ± 1.1 eV
2 Lu2S3 + 3 HfSe2 → 2 Lu2Se3 + 3 HfS2   -0.01 ± 0.6 eV

* * *

Mixtures of solids and their lowest-energy products at 0 K

Rb2Te + 2 K = 2 Rb + K2Te   −0.04 ± 0.19 eV
Ag2Se + Li2Se: no products of lower energy found
Cs2O + 3 In2O3 = 2 CsIn3O5   −1.39 ± 0.3 eV
BeI2 + NdI3: no products of lower energy found

* * *

Reactions of solids, 0 K

3 Rb2Te + Ga2Se3 = 3 Rb2Se + Ga2Te3   95 ± 40 kJ/mol
2 Ag2Te + ZrCl4 = 4 AgCl + ZrTe2   247 ± 30 kJ/mol
Ag2O + BaI2 = 2 AgI + BaO   -32 ± 10 kJ/mol

* * *

Mixtures of solids and their lowest-energy products at 0 K

Rb2Te + CaTe: no products of lower energy found

7 Nd2O3 + 7 IrO2 = Ir + Nd2Ir2O7 + 4 Nd3IrO7
Formation energies (kcal/mol): Nd2O3 -431.8; IrO2 -59.7; Ir 0.0; Nd2Ir2O7 -565.7; Nd3IrO7 -732.7.
ΔE = 1×(0.0) + 1×(-565.7) + 4×(-732.7) − 7×(-431.8) − 7×(-59.7) ≈ -56 ± 18 kcal/mol

MnS + Tb2S3: no products of lower energy found